Crystal structures (computed, ±0.04 eV per atom)

Pr4Tm11S22
Space group C2/m (No. 12), 74 atoms in the conventional cell
Cell: a = 38.648 Å, b = 3.916 Å, c = 11.210 Å, β = 91.77 °
Pr ×4 at 0.1046 0.0000 0.5118; neighbours 8 S at 2.88–3.01 Å
Pr ×4 at 0.3676 0.0000 0.8499; neighbours 8 S at 2.88–3.27 Å
Tm ×4 at 0.2980 0.5000 0.5576; neighbours 7 S at 2.67–2.84 Å
Tm ×4 at 0.4617 0.0000 0.7714; neighbours 6 S at 2.61–2.75 Å
Tm ×4 at 0.1584 0.5000 0.8009; neighbours 6 S at 2.62–2.76 Å
Tm ×4 at 0.2642 0.0000 0.8518; neighbours 6 S at 2.62–2.73 Å
Tm ×4 at 0.0699 0.0000 0.8593; neighbours 6 S at 2.62–2.74 Å
Tm ×2 at 0.5000 0.5000 0.5000; neighbours 6 S at 2.69–2.71 Å
S ×4 at 0.0878 0.0000 0.2538; neighbours 2 Tm at 2.75 Å, 3 Pr at 2.88–2.94 Å
S ×4 at 0.1885 0.0000 0.1917; neighbours 3 Tm at 2.73–2.84 Å, 2 Pr at 2.95 Å
S ×4 at 0.2795 0.0000 0.0910; neighbours 4 Tm at 2.65–2.73 Å
S ×4 at 0.4427 0.0000 0.9926; neighbours 3 Tm at 2.61–2.62 Å, 1 Pr at 3.27 Å
S ×4 at 0.1354 0.0000 0.9527; neighbours 3 Tm at 2.71–2.76 Å, 2 Pr at 2.96 Å
S ×4 at 0.0932 0.5000 0.7109; neighbours 3 Tm at 2.69–2.74 Å, 2 Pr at 3.01 Å
S ×4 at 0.4532 0.0000 0.5308; neighbours 3 Tm at 2.69 Å, 2 Pr at 3.00 Å
S ×4 at 0.3506 0.0000 0.5924; neighbours 2 Tm at 2.84 Å, 3 Pr at 2.88–2.94 Å
S ×4 at 0.1688 0.0000 0.6515; neighbours 3 Tm at 2.62–2.71 Å, 1 Pr at 2.89 Å
S ×4 at 0.0077 0.0000 0.7415; neighbours 4 Tm at 2.67–2.71 Å
S ×4 at 0.2552 0.0000 0.6190; neighbours 4 Tm at 2.62–2.81 Å
Volume 848.0 Å³ per formula unit, formation energy −89.23 eV per formula unit

---

PrUS2
Space group R-3m (No. 166), 12 atoms in the conventional cell
Cell: a = 3.950 Å, c = 19.609 Å
Pr ×3 at 0.0000 0.0000 0.0000; neighbours 6 S at 2.84 Å
U ×3 at 0.6667 0.3333 0.8333; neighbours 6 S at 2.78 Å
S ×6 at 0.3333 0.6667 0.9141; neighbours 3 U at 2.78 Å, 3 Pr at 2.84 Å
Volume 88.3 Å³ per formula unit, formation energy −8.23 eV per formula unit
Same arrangement of atoms: NaNdSe2, In2AsTe, NaSmSe2, SmGdS2

---

Pr2US5
Space group Pnma (No. 62), 32 atoms in the conventional cell
Cell: a = 11.784 Å, b = 8.107 Å, c = 7.434 Å
Pr ×8 at 0.1762 0.5007 0.5281; neighbours 8 S at 2.88–3.04 Å
U ×4 at 0.0083 0.7500 0.0710; neighbours 8 S at 2.67–3.70 Å
S ×8 at 0.9052 0.9589 0.8338; neighbours 2 U at 2.67–2.73 Å, 2 Pr at 2.88–2.91 Å
S ×4 at 0.1878 0.7500 0.8332; neighbours 1 U at 2.76 Å, 4 Pr at 2.97–3.04 Å
S ×4 at 0.0013 0.7500 0.4553; neighbours 1 U at 2.86 Å, 4 Pr at 2.92–2.94 Å
S ×4 at 0.7845 0.7500 0.1923; neighbours 2 U at 2.79–3.70 Å, 4 Pr at 2.90–2.94 Å
Volume 177.6 Å³ per formula unit, formation energy −17.99 eV per formula unit

---

Pr10US16
Space group P-4 (No. 81), 27 atoms in the conventional cell
Cell: a = 8.512 Å, c = 8.477 Å
Pr ×4 at 0.7432 0.3772 0.6408; neighbours 8 S at 2.81–3.16 Å
Pr ×2 at 0.0000 0.5000 0.2560; neighbours 8 S at 2.83–3.01 Å
Pr ×4 at 0.8663 0.7428 0.8812; neighbours 8 S at 2.83–3.13 Å
U ×1 at 0.0000 0.0000 0.5000; neighbours 8 S at 2.84–2.99 Å
S ×4 at 0.8307 0.4208 0.9580; neighbours 5 Pr at 2.81–3.00 Å
S ×4 at 0.0676 0.3224 0.5551; neighbours 1 U at 2.84 Å, 5 Pr at 2.88–3.16 Å
S ×4 at 0.4209 0.3170 0.6837; neighbours 5 Pr at 2.82–3.01 Å
S ×4 at 0.9277 0.8266 0.2022; neighbours 5 Pr at 2.86–3.13 Å, 1 U at 2.99 Å
Volume 614.3 Å³ per formula unit, formation energy −64.12 eV per formula unit
Same arrangement of atoms: La10US16

---

YbPr2S4
Space group I-42d (No. 122), 28 atoms in the conventional cell
Cell: a = 8.474 Å, c = 8.501 Å
Yb ×4 at 0.5000 0.5000 0.5000; neighbours 8 S at 2.83–3.05 Å
Pr ×8 at 0.8716 0.2500 0.6250; neighbours 8 S at 2.84–3.06 Å
S ×16 at 0.0736 0.8219 0.3029; neighbours 2 Yb at 2.83–3.05 Å, 4 Pr at 2.84–3.06 Å
Volume 152.6 Å³ per formula unit, formation energy −16.96 eV per formula unit
Same arrangement of atoms: MgTb2Se4, PbGd2S4, CaTb2S4, BaNd2S4

---

Pr2ZrS5
Space group Pnma (No. 62), 32 atoms in the conventional cell
Cell: a = 11.345 Å, b = 8.051 Å, c = 7.279 Å
Pr ×8 at 0.1731 0.0006 0.0507; neighbours 9 S at 2.85–3.49 Å
Zr ×4 at 0.0097 0.2500 0.5742; neighbours 7 S at 2.54–2.70 Å
S ×8 at 0.9215 0.4635 0.3245; neighbours 2 Zr at 2.54–2.69 Å, 3 Pr at 2.95–3.49 Å
S ×4 at 0.1911 0.2500 0.3522; neighbours 1 Zr at 2.62 Å, 4 Pr at 2.92–2.98 Å
S ×4 at 0.0040 0.2500 0.9452; neighbours 1 Zr at 2.70 Å, 4 Pr at 2.85–2.88 Å
S ×4 at 0.7901 0.2500 0.6678; neighbours 1 Zr at 2.58 Å, 4 Pr at 2.89–2.91 Å
Volume 166.2 Å³ per formula unit, formation energy −17.91 eV per formula unit

Crystal structure (±0.05 eV/atom)

PrSb
Space group Fm-3m (No. 225), 8 atoms in the conventional cell
Cell: a = 6.337 Å
Pr ×4 at 0.0000 0.5000 0.5000; neighbours 6 Sb at 3.17 Å, 12 Pr at 4.48 Å
Sb ×4 at 0.0000 0.5000 0.0000; neighbours 6 Pr at 3.17 Å
Volume 63.6 Å³ per formula unit, formation energy -1.421 eV/atom
Same arrangement of atoms: ErTe, HoTe, CaC, RbP